Relaxed crystal structures (computed, ±0.03 eV/atom)

### Pb3Nb2O8
Space group P2 (No. 3), 39 atoms in the conventional cell
Cell: a = 7.489 Å, b = 7.567 Å, c = 10.609 Å, β = 90.06 °
Nb ×2 at 0.2538 0.9874 0.2554; neighbours 6 O at 1.89–2.10 Å
Nb ×2 at 0.7421 0.4866 0.7606; neighbours 6 O at 1.85–2.16 Å
Nb ×1 at 0.5000 0.2524 0.5000; neighbours 6 O at 1.96–1.99 Å
Nb ×1 at 0.5000 0.7634 0.0000; neighbours 6 O at 1.93–2.05 Å
Pb ×2 at 0.2269 0.0135 0.7491; neighbours 6 O at 2.39–2.99 Å
Pb ×2 at 0.2268 0.4987 0.7591; neighbours 6 O at 2.40–3.04 Å
Pb ×1 at 0.0000 0.7527 0.0000; neighbours 6 O at 2.12–2.13 Å
Pb ×1 at 0.0000 0.2517 0.5000; neighbours 6 O at 2.13–2.15 Å
Pb ×1 at 0.0000 0.7230 0.5000; neighbours 6 O at 2.42–2.86 Å
Pb ×1 at 0.0000 0.2341 0.0000; neighbours 6 O at 2.50–2.81 Å
Pb ×1 at 0.5000 0.7211 0.5000; neighbours 6 O at 2.49–2.99 Å
O ×2 at 0.2624 0.7449 0.9219; neighbours 1 Nb at 1.97 Å, 3 Pb at 2.13–2.75 Å
O ×2 at 0.9497 0.5513 0.8661; neighbours 1 Nb at 1.98 Å, 3 Pb at 2.12–2.81 Å
O ×2 at 0.9507 0.4632 0.6286; neighbours 1 Nb at 2.11 Å, 3 Pb at 2.14–2.50 Å
O ×2 at 0.9464 0.9612 0.8718; neighbours 1 Nb at 2.03 Å, 3 Pb at 2.12–2.50 Å
O ×2 at 0.7466 0.7524 0.6854; neighbours 2 Nb at 1.89–2.16 Å, 2 Pb at 2.71–2.74 Å
O ×2 at 0.9550 0.0476 0.6342; neighbours 1 Nb at 2.01 Å, 3 Pb at 2.13–2.86 Å
O ×2 at 0.7359 0.2455 0.4207; neighbours 1 Nb at 1.96 Å, 3 Pb at 2.15–2.72 Å
O ×2 at 0.4258 0.0688 0.3778; neighbours 2 Nb at 1.93–1.98 Å, 2 Pb at 2.96–2.99 Å
O ×2 at 0.4259 0.9351 0.1233; neighbours 2 Nb at 1.93–1.95 Å, 1 Pb at 2.99 Å
O ×2 at 0.4258 0.4452 0.3835; neighbours 2 Nb at 1.99 Å, 2 Pb at 2.49–3.04 Å
O ×2 at 0.2453 0.2509 0.1936; neighbours 2 Nb at 1.85–2.10 Å, 1 Pb at 2.76 Å
O ×2 at 0.4280 0.5702 0.1252; neighbours 2 Nb at 1.87–2.05 Å, 1 Pb at 2.91 Å
Volume 200.4 Å³ per formula unit, formation energy -1.983 eV/atom

### Li2MnVP4O14
Space group P2_1 (No. 4), 44 atoms in the conventional cell
Cell: a = 4.747 Å, b = 8.116 Å, c = 13.171 Å, β = 90.52 °
Li ×2 at 0.8433 0.3625 0.1635; neighbours 4 O at 1.95–2.00 Å
Li ×2 at 0.6634 0.8604 0.3385; neighbours 4 O at 1.96–2.09 Å
Mn ×2 at 0.8542 0.0030 0.1355; neighbours 6 O at 1.89–2.15 Å
V ×2 at 0.6527 0.4945 0.3634; neighbours 6 O at 1.95–2.04 Å
P ×2 at 0.8523 0.1809 0.7586; neighbours 4 O at 1.50–1.60 Å
P ×2 at 0.8301 0.7760 0.5437; neighbours 4 O at 1.50–1.61 Å
P ×2 at 0.6577 0.2954 0.9555; neighbours 4 O at 1.50–1.60 Å
P ×2 at 0.6400 0.6760 0.7403; neighbours 4 O at 1.51–1.59 Å
O ×2 at 0.0003 0.8431 0.2546; neighbours 1 P at 1.50 Å, 1 Li at 1.96 Å, 1 Mn at 2.15 Å
O ×2 at 0.9549 0.5340 0.2589; neighbours 1 P at 1.52 Å, 1 Li at 1.95 Å, 1 V at 2.02 Å
O ×2 at 0.9149 0.6769 0.8000; neighbours 1 P at 1.52 Å, 1 Li at 1.95 Å, 1 Mn at 1.97 Å
O ×2 at 0.8379 0.4501 0.9480; neighbours 1 P at 1.52 Å, 1 Mn at 1.89 Å
O ×2 at 0.8737 0.3154 0.4225; neighbours 1 P at 1.51 Å, 1 V at 1.95 Å
O ×2 at 0.7668 0.1620 0.8751; neighbours 2 P at 1.60 Å
O ×2 at 0.8142 0.6883 0.4433; neighbours 1 P at 1.50 Å, 1 V at 2.04 Å, 1 Li at 2.09 Å
O ×2 at 0.7097 0.6448 0.6238; neighbours 2 P at 1.59–1.61 Å
O ×2 at 0.6913 0.2148 0.0573; neighbours 1 P at 1.50 Å, 1 Li at 1.97 Å, 1 Mn at 2.14 Å
O ×2 at 0.6437 0.9285 0.5430; neighbours 1 P at 1.52 Å, 1 V at 1.95 Å
O ×2 at 0.6480 0.8324 0.0700; neighbours 1 P at 1.52 Å, 1 Mn at 1.90 Å
O ×2 at 0.5808 0.1737 0.6966; neighbours 1 P at 1.52 Å, 1 Li at 1.96 Å, 1 V at 1.99 Å
O ×2 at 0.5521 0.0320 0.2351; neighbours 1 P at 1.52 Å, 1 Mn at 1.97 Å, 1 Li at 2.01 Å
O ×2 at 0.4932 0.8408 0.7472; neighbours 1 P at 1.51 Å, 1 Li at 2.00 Å, 1 V at 2.03 Å
Volume 253.7 Å³ per formula unit, formation energy -2.548 eV/atom